Crystal structures (calculated, machine-learned potential, ±0.03 eV/atom)

### Sr2SnNbO6
Space group I4/mmm (No. 139), 20 atoms in the conventional cell
Cell: a = 5.772 Å, c = 7.957 Å
Sr ×4 at 0.5000 0.0000 0.7500
Nb ×2 at 0.5000 0.5000 0.5000
Sn ×2 at 0.0000 0.0000 0.5000
O ×8 at 0.2532 0.2532 0.0000
O ×4 at 0.0000 0.0000 0.2454
Volume 132.5 Å³ per formula unit, formation energy -2.774 eV/atom
Same arrangement of atoms: K2LiNbF6, Rb2NaPdF6, Sr2CrSnO6, Rb2NaMnF6

---

### CaTi2S4
Space group C2/m (No. 12), 14 atoms in the conventional cell
Cell: a = 14.292 Å, b = 3.540 Å, c = 5.965 Å, β = 111.92 °
Ca ×2 at 0.5000 0.5000 0.5000
Ti ×4 at 0.2559 0.0000 0.7757
S ×4 at 0.1474 0.5000 0.4951
S ×4 at 0.1367 0.0000 0.9813
Volume 140.0 Å³ per formula unit, formation energy -1.754 eV/atom

---

### Sr2MgTi6N2O11
Space group Cm (No. 8), 44 atoms in the conventional cell
Cell: a = 14.542 Å, b = 3.905 Å, c = 9.648 Å, β = 101.48 °
Sr ×2 at 0.4797 0.0000 0.1896
Sr ×2 at 0.0524 0.5000 0.8223
Mg ×2 at 0.5192 0.5000 0.5065
Ti ×2 at 0.3799 0.5000 0.9366
Ti ×2 at 0.3418 0.5000 0.5948
Ti ×2 at 0.2805 0.5000 0.2658
Ti ×2 at 0.2530 0.0000 0.7640
Ti ×2 at 0.1959 0.0000 0.4276
Ti ×2 at 0.1485 0.0000 0.0769
N ×2 at 0.2853 0.5000 0.7606
N ×2 at 0.1810 0.0000 0.9097
O ×2 at 0.4672 0.5000 0.6808
O ×2 at 0.3926 0.5000 0.3994
O ×2 at 0.3539 0.5000 0.1113
O ×2 at 0.3888 0.0000 0.9052
O ×2 at 0.3224 0.0000 0.5763
O ×2 at 0.2567 0.0000 0.2479
O ×2 at 0.2192 0.5000 0.4425
O ×2 at 0.1494 0.5000 0.1272
O ×2 at 0.1461 0.0000 0.6098
O ×2 at 0.0726 0.0000 0.3313
O ×2 at 0.5166 0.5000 0.0093
Volume 268.5 Å³ per formula unit, formation energy -2.919 eV/atom

---

### LiMnSiO4
Space group P4_322 (No. 95), 28 atoms in the conventional cell
Cell: a = 5.481 Å, c = 8.450 Å
Li ×4 at 0.0000 0.2263 0.0000
Mn ×4 at 0.5000 0.7687 0.5000
Si ×4 at 0.2611 0.2611 0.6250
O ×8 at 0.9859 0.2596 0.2658
O ×8 at 0.2597 0.4929 0.9896
Volume 63.5 Å³ per formula unit, formation energy -2.591 eV/atom
Same arrangement of atoms: LiCuNbO4, LiVSiO4, LiMnSnO4